Relaxed crystal structures (calculated, ±0.05 eV/atom)

LiVOF4
Space group Ama2 (No. 40), 28 atoms in the conventional cell
Cell: a = 9.355 Å, b = 9.342 Å, c = 4.188 Å
Li ×4 at 0.5000 0.5000 0.6929; neighbours 4 F at 1.85 Å
V ×4 at 0.2500 0.2420 0.5511; neighbours 2 O at 1.57–2.62 Å, 4 F at 1.81 Å
O ×4 at 0.7500 0.2621 0.4254; neighbours 2 V at 1.57–2.62 Å
F ×8 at 0.1159 0.1105 0.4515; neighbours 1 V at 1.81 Å, 1 Li at 1.85 Å
F ×8 at 0.1171 0.3775 0.4663; neighbours 1 V at 1.81 Å, 1 Li at 1.85 Å
Volume 91.5 Å³ per formula unit, formation energy -2.856 eV/atom

Rb2InAsCl6
Space group Fm-3m (No. 225), 40 atoms in the conventional cell
Cell: a = 10.647 Å
Rb ×8 at 0.2500 0.7500 0.7500; neighbours 12 Cl at 3.77 Å
In ×4 at 0.5000 0.5000 0.0000; neighbours 6 Cl at 2.84 Å
As ×4 at 0.0000 0.5000 0.0000; neighbours 6 Cl at 2.49 Å
Cl ×24 at 0.2334 0.5000 0.0000; neighbours 1 As at 2.49 Å, 1 In at 2.84 Å, 4 Rb at 3.77 Å
Volume 301.8 Å³ per formula unit, formation energy -1.387 eV/atom
Same arrangement of atoms: Rb2TlAlBr6, K2LiFeF6, LiBa2UO6, K2TlInBr6

CeRu2Al2B
Space group P4/mmm (No. 123), 6 atoms in the conventional cell
Cell: a = 4.187 Å, c = 5.562 Å
Ce ×1 at 0.0000 0.0000 0.5000; neighbours 2 B at 2.78 Å, 8 Al at 3.25 Å, 8 Ru at 3.48 Å, 4 Ce at 4.19 Å
Al ×2 at 0.5000 0.5000 0.7431; neighbours 4 Ru at 2.53 Å, 2 Al at 2.70–2.86 Å, 4 Ce at 3.25 Å
B ×1 at 0.0000 0.0000 0.0000; neighbours 4 Ru at 2.09 Å, 2 Ce at 2.78 Å
Ru ×2 at 0.5000 0.0000 0.0000; neighbours 2 B at 2.09 Å, 4 Al at 2.53 Å, 4 Ru at 2.96 Å, 4 Ce at 3.48 Å
Volume 97.5 Å³ per formula unit, formation energy -0.658 eV/atom

La2Bi
Space group I4/mmm (No. 139), 12 atoms in the conventional cell
Cell: a = 4.656 Å, c = 18.340 Å
La ×4 at 0.5000 0.0000 0.0000; neighbours 12 La at 3.29–4.66 Å, 4 Bi at 3.44 Å
La ×4 at 0.5000 0.5000 0.1793; neighbours 5 Bi at 3.35–3.38 Å, 12 La at 4.03–4.66 Å
Bi ×4 at 0.5000 0.5000 0.3619; neighbours 9 La at 3.35–3.44 Å
Volume 99.4 Å³ per formula unit, formation energy -0.899 eV/atom
Same arrangement of atoms: Ce2Bi, Ti2Sb, Nd2Bi, Ce2Sb

MgC2S2O2F6
Space group P-1 (No. 2), 26 atoms in the conventional cell
Cell: a = 4.509 Å, b = 4.526 Å, c = 19.566 Å, α = 90.75 °, β = 96.33 °, γ = 115.48 °
Mg ×1 at 0.0000 0.0000 0.0000; neighbours 2 O at 1.89 Å
Mg ×1 at 0.5000 0.0000 0.5000; neighbours 2 O at 1.88 Å
C ×2 at 0.4440 0.8675 0.1558; neighbours 3 F at 1.32 Å, 1 S at 1.84 Å
C ×2 at 0.8316 0.7061 0.6596; neighbours 3 F at 1.32 Å, 1 S at 1.83 Å
S ×2 at 0.4089 0.7626 0.0634; neighbours 1 O at 1.56 Å, 1 C at 1.84 Å
S ×2 at 0.7955 0.6586 0.5655; neighbours 1 O at 1.56 Å, 1 C at 1.83 Å
O ×2 at 0.2536 0.3806 0.0593; neighbours 1 S at 1.56 Å, 1 Mg at 1.89 Å
O ×2 at 0.1652 0.7716 0.5550; neighbours 1 S at 1.56 Å, 1 Mg at 1.88 Å
F ×2 at 0.9154 0.0128 0.3171; neighbours 1 C at 1.32 Å
F ×2 at 0.5071 0.6539 0.1923; neighbours 1 C at 1.32 Å
F ×2 at 0.8322 0.1310 0.8267; neighbours 1 C at 1.33 Å
F ×2 at 0.3108 0.8348 0.8297; neighbours 1 C at 1.33 Å
F ×2 at 0.5546 0.6993 0.6776; neighbours 1 C at 1.32 Å
F ×2 at 0.8823 0.4655 0.6885; neighbours 1 C at 1.33 Å
Volume 178.7 Å³ per formula unit, formation energy -1.492 eV/atom

ZnN
Space group P6_3/mmc (No. 194), 4 atoms in the conventional cell
Cell: a = 3.496 Å, c = 4.351 Å
Zn ×2 at 0.6667 0.3333 0.7500; neighbours 5 N at 2.02–2.18 Å
N ×2 at 0.6667 0.3333 0.2500; neighbours 5 Zn at 2.02–2.18 Å
Volume 23.0 Å³ per formula unit, formation energy 0.662 eV/atom
Same arrangement of atoms: BaO, ErO, SmSe, MgO

TmCuTe2
Space group P3m1 (No. 156), 4 atoms in the conventional cell
Cell: a = 4.304 Å, c = 6.836 Å
Tm ×1 at 0.3333 0.6667 0.9872; neighbours 6 Te at 2.98–3.09 Å, 3 Cu at 3.60 Å, 6 Tm at 4.30 Å
Cu ×1 at 0.6667 0.3333 0.3682; neighbours 4 Te at 2.59 Å, 3 Tm at 3.60 Å
Te ×1 at 0.6667 0.3333 0.7473; neighbours 1 Cu at 2.59 Å, 3 Tm at 2.98 Å
Te ×1 at 0.0000 0.0000 0.2553; neighbours 3 Cu at 2.60 Å, 3 Tm at 3.09 Å
Volume 109.6 Å³ per formula unit, formation energy -1.065 eV/atom

Li9Mn7O16
Space group P-1 (No. 2), 32 atoms in the conventional cell
Cell: a = 2.942 Å, b = 9.973 Å, c = 10.562 Å, α = 114.92 °, β = 93.22 °, γ = 93.63 °
Li ×2 at 0.1486 0.6871 0.2566; neighbours 5 O at 2.05–2.09 Å
Li ×2 at 0.8662 0.8291 0.7606; neighbours 6 O at 2.01–2.41 Å
Li ×2 at 0.5881 0.9380 0.2390; neighbours 6 O at 1.97–2.32 Å
Li ×2 at 0.6160 0.4373 0.2467; neighbours 6 O at 2.00–2.17 Å
Li ×1 at 0.5000 0.0000 0.0000; neighbours 6 O at 2.02–2.19 Å
Mn ×2 at 0.9901 0.7588 0.0001; neighbours 6 O at 1.78–2.02 Å
Mn ×2 at 0.7529 0.8769 0.5029; neighbours 6 O at 1.91–2.24 Å, 1 Mn at 2.80 Å
Mn ×2 at 0.7464 0.3741 0.4971; neighbours 6 O at 1.91–2.23 Å, 1 Mn at 2.81 Å
Mn ×1 at 0.5000 0.5000 0.0000; neighbours 6 O at 1.89–2.20 Å
O ×2 at 0.5132 0.7156 0.1044; neighbours 3 Mn at 1.96–2.02 Å, 2 Li at 2.06–2.09 Å
O ×2 at 0.3426 0.8363 0.6210; neighbours 3 Mn at 1.93–2.24 Å, 3 Li at 2.10 Å
O ×2 at 0.0545 0.9509 0.1166; neighbours 1 Mn at 1.78 Å, 5 Li at 1.97–2.19 Å
O ×2 at 0.0881 0.4632 0.1157; neighbours 3 Mn at 1.89–2.20 Å, 3 Li at 2.09–2.12 Å
O ×2 at 0.8392 0.5839 0.6171; neighbours 3 Mn at 1.91–2.21 Å, 3 Li at 2.08–2.26 Å
O ×2 at 0.5302 0.2237 0.1087; neighbours 2 Mn at 1.91 Å, 4 Li at 2.00–2.41 Å
O ×2 at 0.3349 0.3334 0.6153; neighbours 3 Mn at 1.93–2.23 Å, 3 Li at 2.05–2.12 Å
O ×2 at 0.8359 0.0874 0.6156; neighbours 3 Mn at 1.91–2.21 Å, 3 Li at 2.07–2.32 Å
Volume 279.3 Å³ per formula unit, formation energy -2.169 eV/atom